# Relaxed crystal structures (computed, ±0.7 kcal/mol per atom)

Ta2O5
Space group Pbam (No. 55), 14 atoms in the conventional cell
Cell: a = 5.595 Å, b = 11.943 Å, c = 3.548 Å
Ta ×4 at 0.1667 0.8606 0.5000; neighbours 5 O at 1.80–2.06 Å
O ×4 at 0.2830 0.8880 0.0000; neighbours 2 Ta at 1.92 Å
O ×4 at 0.4150 0.7337 0.5000; neighbours 2 Ta at 1.80–2.06 Å
O ×2 at 0.0000 0.0000 0.5000; neighbours 2 Ta at 1.91 Å
Volume 118.5 Å³ per formula unit, formation energy -470 kcal/mol

TaO2
Space group I4_1/a (No. 88), 96 atoms in the conventional cell, origin choice 2
Cell: a = 13.699 Å, c = 5.942 Å
Ta ×16 at 0.1252 0.8841 0.7769; neighbours 6 O at 1.94–2.14 Å, 1 Ta at 2.67 Å
Ta ×16 at 0.1254 0.8649 0.2245; neighbours 6 O at 1.94–2.13 Å, 1 Ta at 2.67 Å
O ×16 at 0.1248 0.0122 0.2564; neighbours 3 Ta at 2.02–2.06 Å
O ×16 at 0.1250 0.0253 0.7492; neighbours 3 Ta at 1.94–2.14 Å
O ×16 at 0.6244 0.7377 0.7576; neighbours 3 Ta at 2.02–2.07 Å
O ×16 at 0.6253 0.7235 0.2481; neighbours 3 Ta at 1.94–2.14 Å
Volume 34.8 Å³ per formula unit, formation energy -196 kcal/mol